## Mixtures of solids and their lowest-energy products at 0 K (computed)

HfCl4 + CCl4: no products of lower energy found
4 H2Se + 5 La2Se3 -> 4 H2 + La10Se19   −2.34 ± 2 eV
CaS + Re: no products of lower energy found


Dy2S3 + Nd2S3: no products of lower energy found
AgBr + TaBr5: no products of lower energy found
PuF4 + 2 Eu = Pu + 2 EuF2   -578 ± 13 kJ/mol


CrBr3 + CoBr2: no products of lower energy found
3 TlBr + Ho ⟶ 3 Tl + HoBr3   -69 ± 3 kcal/mol
Ga2Se3 + Ag: no products of lower energy found
Ce2O3 + Zn: no products of lower energy found
PdTe + Bi ⟶ PdBiTe   -8 ± 3 kcal/mol
NbF5 + Pd: no products of lower energy found
ScN + EuN: no products of lower energy found
PBr5 + Os: no products of lower energy found


LaN + Ge3N4: no products of lower energy found

Pm2Se3 + ZnSe: no products of lower energy found

Bi2Te3 + Lu2Te3: no products of lower energy found

GeSe2 + In2Se3: no products of lower energy found

Tl2Te + Al2Te3: no products of lower energy found

HoCl3 + BCl3: no products of lower energy found

PrF3 + VF5: no products of lower energy found

EuTe + Ga: no products of lower energy found

AcI3 + Hg: no products of lower energy found

Y2Se3 + SiSe2: no products of lower energy found